# Relaxed crystal structure (calculated, from a machine-learned potential, ±1.2 kcal/mol per atom)

### CuH6C4O8
Space group Pbca (No. 61), 76 atoms in the conventional cell
Cell: a = 7.824 Å, b = 8.460 Å, c = 12.073 Å
Cu ×4 at 0.5000 0.5000 0.0000
H ×8 at 0.6032 0.1237 0.2667
H ×8 at 0.6930 0.7985 0.0575
H ×8 at 0.6224 0.0202 0.8880
C ×8 at 0.5037 0.5488 0.2580
C ×8 at 0.2666 0.7381 0.5068
O ×8 at 0.9070 0.9786 0.1916
O ×8 at 0.8997 0.7999 0.9555
O ×8 at 0.5237 0.5465 0.3658
O ×8 at 0.7859 0.3938 0.4578
Volume 199.8 Å³ per formula unit, formation energy -422 kcal/mol